Mixtures of solids and their lowest-energy products at 0 K (calculated)

K2Se + Mg: no products of lower energy found
7 Nd2Te3 + 14 Lu -> Lu11Te4 + 3 LuTe + 14 NdTe   -6.45 ± 1.5 eV